Crystal structures (calculated, machine-learned potential, ±5 kJ/mol per atom)

### Cs2RbTbCl6
Space group Fm-3m (No. 225), 40 atoms in the conventional cell
Cell: a = 11.323 Å
Cs ×8 at 0.2500 0.7500 0.2500; neighbours 12 Cl at 4.01 Å
Rb ×4 at 0.0000 0.0000 0.5000; neighbours 6 Cl at 3.04 Å
Tb ×4 at 0.5000 0.5000 0.0000; neighbours 6 Cl at 2.62 Å
Cl ×24 at 0.2318 0.5000 0.5000; neighbours 1 Tb at 2.62 Å, 1 Rb at 3.04 Å, 4 Cs at 4.01 Å
Volume 362.9 Å³ per formula unit, formation energy -2372 kJ/mol

---

### Sr11Si2N10
Space group P4_2/mnm (No. 136), 46 atoms in the conventional cell
Cell: a = 15.883 Å, c = 3.850 Å
Sr ×2 at 0.0000 0.0000 0.5000; neighbours 6 N at 2.65–2.76 Å
Sr ×8 at 0.4798 0.2973 0.5000; neighbours 5 N at 2.50–2.82 Å
Sr ×4 at 0.1642 0.1642 0.5000; neighbours 6 N at 2.57–3.29 Å
Sr ×8 at 0.8778 0.3975 0.5000; neighbours 4 N at 2.57–3.09 Å
Si ×4 at 0.8108 0.1892 0.5000; neighbours 2 N at 1.59 Å
N ×4 at 0.5878 0.4122 0.5000; neighbours 6 Sr at 2.50–2.76 Å
N ×8 at 0.9813 0.6884 0.5000; neighbours 6 Sr at 2.57–3.29 Å
N ×4 at 0.7398 0.2602 0.5000; neighbours 1 Si at 1.59 Å, 4 Sr at 2.57–3.09 Å
N ×4 at 0.8821 0.1179 0.5000; neighbours 1 Si at 1.60 Å, 5 Sr at 2.65–2.82 Å
Volume 485.6 Å³ per formula unit, formation energy -1263 kJ/mol